# Lowest-energy products of mixtures of solids, 0 K (calculated)

Gd2Se3 + SrSe: no products of lower energy found

ScN + YN: no products of lower energy found

GaCl3 + TmCl3: no products of lower energy found


# GdJ2Si2, J = Fe, Co, Ni and Cu, space group I4/mmm (No. 139) (±0.05 eV per atom)

- GdFe2Si2: a 3.954 Å, c 9.721 Å, volume per formula unit 76.0 Å³, formation energy from the elements -3.08 eV per formula unit
- GdCo2Si2: a 3.889 Å, c 9.796 Å, volume per formula unit 74.1 Å³, formation energy from the elements -4.00 eV per formula unit
- GdNi2Si2: a 3.966 Å, c 9.556 Å, volume per formula unit 75.2 Å³, formation energy from the elements -4.22 eV per formula unit
- GdCu2Si2: a 3.984 Å, c 9.912 Å, volume per formula unit 78.7 Å³, formation energy from the elements -3.06 eV per formula unit


# Polymorphs of Gd2Si2O7 (±1.7 kcal/mol)

A) P2_1/c, 128.1 Å³ per formula unit, relative energy 2.2 kcal/mol; a = 6.524 Å, b = 6.611 Å, c = 12.471 Å, β = 107.7 °
   Gd: 8 to 10 O at 2.27–3.21 Å
   Si: 4 O at 1.60–1.65 Å
   O: 1 to 2 Si at 1.60–1.65 Å, 1 to 3 Gd at 2.27–3.21 Å
B) P-1, 133.7 Å³ per formula unit, relative energy 0.0 kcal/mol; a = 6.653 Å, b = 6.681 Å, c = 12.059 Å, α = 93.9 °, β = 90.6 °, γ = 91.4 °
   Gd: 8 to 9 O at 2.22–3.21 Å
   Si: 4 O at 1.59–1.71 Å
   O: 1 to 2 Si at 1.59–1.71 Å, 1 to 3 Gd at 2.22–3.21 Å
C) Pnma, 143.8 Å³ per formula unit, relative energy 1.8 kcal/mol; a = 13.808 Å, b = 8.261 Å, c = 5.041 Å
   Gd: 7 O at 2.26–2.52 Å
   Si: 4 O at 1.60–1.67 Å
   O: 1 to 2 Si at 1.60–1.67 Å, 2 Gd at 2.26–2.52 Å